Relaxed crystal structure (computed, machine-learned potential, ±3 kJ/mol per atom)

EuI2
Space group Pnma (No. 62), 12 atoms in the conventional cell
Cell: a = 12.158 Å, b = 4.848 Å, c = 8.318 Å
Eu ×4 at 0.3280 0.7500 0.3706
I ×4 at 0.3933 0.2500 0.6273
I ×4 at 0.3809 0.2500 0.1200
Volume 122.6 Å³ per formula unit, formation energy -558 kJ/mol